Lowest-energy products of mixtures of solids, 0 K (calculated, machine-learned potential)

H2S + 2 Rb = H2 + Rb2S   -3.06 ± 0.3 eV
2 CrI3 + 3 Mg = 2 Cr + 3 MgI2   -6.72 ± 0.2 eV
FeF2 + MgF2: no products of lower energy found
LaF3 + BaF2: no products of lower energy found